# Crystal structures (computed, from a machine-learned potential, ±0.03 eV/atom)

NiHo2RuO6
Space group P2_1/c (No. 14), 20 atoms in the conventional cell
Cell: a = 5.215 Å, b = 5.702 Å, c = 9.119 Å, β = 124.90 °
Ho ×4 at 0.7233 0.4200 0.7508; neighbours 9 O at 2.23–3.18 Å
Ni ×2 at 0.0000 0.0000 0.0000; neighbours 6 O at 2.02–2.06 Å
Ru ×2 at 0.5000 0.0000 0.5000; neighbours 6 O at 1.96–2.03 Å
O ×4 at 0.8680 0.0446 0.7456; neighbours 1 Ru at 1.96 Å, 1 Ni at 2.02 Å, 3 Ho at 2.23–3.18 Å
O ×4 at 0.3822 0.6948 0.5611; neighbours 1 Ru at 2.03 Å, 1 Ni at 2.06 Å, 3 Ho at 2.26–2.65 Å
O ×4 at 0.2426 0.1889 0.5577; neighbours 1 Ru at 2.01 Å, 1 Ni at 2.06 Å, 3 Ho at 2.25–2.62 Å
Volume 111.2 Å³ per formula unit, formation energy -2.552 eV/atom

ZnNi2HoO6
Space group Pmn2_1 (No. 31), 20 atoms in the conventional cell
Cell: a = 7.290 Å, b = 5.270 Å, c = 5.035 Å
Ho ×2 at 0.5000 0.1833 0.0174; neighbours 10 O at 2.20–3.21 Å
Zn ×2 at 0.5000 0.6906 0.4769; neighbours 6 O at 2.04–2.26 Å
Ni ×4 at 0.7498 0.7438 0.9981; neighbours 6 O at 1.87–1.94 Å
O ×2 at 0.0000 0.6982 0.0979; neighbours 2 Ni at 1.91 Å, 1 Zn at 2.14 Å, 2 Ho at 2.20–2.99 Å
O ×4 at 0.6866 0.4641 0.2081; neighbours 2 Ni at 1.87 Å, 1 Ho at 2.23 Å, 1 Zn at 2.26 Å
O ×4 at 0.6946 0.9429 0.3117; neighbours 2 Ni at 1.94 Å, 1 Zn at 2.11 Å, 2 Ho at 2.41–2.54 Å
O ×2 at 0.0000 0.2227 0.3723; neighbours 2 Ni at 1.94 Å, 1 Zn at 2.04 Å, 2 Ho at 2.26–3.21 Å
Volume 96.7 Å³ per formula unit, formation energy -1.801 eV/atom

# Crystal structures (±0.05 eV per atom)

### Ho2Ni12P7
Space group P-6 (No. 174), 21 atoms in the conventional cell
Cell: a = 9.026 Å, c = 3.638 Å
Ho ×1 at 0.3333 0.6667 0.0000; neighbours 6 P at 2.85 Å, 12 Ni at 2.99–3.19 Å, 2 Ho at 3.64 Å
Ho ×1 at 0.0000 0.0000 0.5000; neighbours 6 P at 2.83 Å, 12 Ni at 2.94–3.53 Å, 2 Ho at 3.64 Å
Ni ×3 at 0.2843 0.9017 0.5000; neighbours 4 P at 2.25–2.33 Å, 5 Ni at 2.58–2.64 Å, 3 Ho at 2.99–3.11 Å
Ni ×3 at 0.5137 0.0589 0.0000; neighbours 4 P at 2.15–2.30 Å, 7 Ni at 2.49–2.68 Å, 1 Ho at 3.07 Å
Ni ×3 at 0.7877 0.5484 0.5000; neighbours 5 P at 2.30–2.54 Å, 9 Ni at 2.64–2.92 Å, 1 Ho at 3.53 Å
Ni ×3 at 0.0404 0.7669 0.0000; neighbours 4 P at 2.23–2.32 Å, 5 Ni at 2.49–2.81 Å, 3 Ho at 2.94–3.19 Å
P ×1 at 0.6667 0.3333 0.0000; neighbours 9 Ni at 2.15–2.48 Å
P ×3 at 0.3732 0.4463 0.5000; neighbours 7 Ni at 2.25–2.33 Å, 2 Ho at 2.85 Å
P ×3 at 0.7815 0.7417 0.0000; neighbours 7 Ni at 2.22–2.54 Å, 2 Ho at 2.83 Å
Volume 256.7 Å³ per formula unit, formation energy -17.36 eV per formula unit

### Ho2Ni2Pb
Space group Cmmm (No. 65), 10 atoms in the conventional cell
Cell: a = 4.079 Å, b = 13.832 Å, c = 3.547 Å
Ho ×4 at 0.0000 0.1388 0.5000; neighbours 6 Ni at 2.83–2.85 Å, 4 Pb at 3.31 Å, 7 Ho at 3.55–4.08 Å
Ni ×4 at 0.5000 0.1995 0.0000; neighbours 2 Ni at 2.47 Å, 1 Pb at 2.76 Å, 6 Ho at 2.83–2.85 Å
Pb ×2 at 0.5000 0.0000 0.0000; neighbours 2 Ni at 2.76 Å, 8 Ho at 3.31 Å, 2 Pb at 3.55 Å
Volume 100.0 Å³ per formula unit, formation energy -2.97 eV per formula unit